Relaxed crystal structure (computed, from a machine-learned potential, ±1.2 kcal/mol per atom)

Mg22La6Al
Space group Fm-3m (No. 225), 116 atoms in the conventional cell
Cell: a = 14.448 Å
La ×24; neighbours 12 Mg at 3.53–3.68 Å, 4 La at 4.08 Å
Mg ×32; neighbours 1 Al at 2.96 Å, 9 Mg at 3.19–3.42 Å, 3 La at 3.57 Å
Mg ×32; neighbours 9 Mg at 2.95–3.22 Å, 3 La at 3.53 Å
Mg ×24; neighbours 8 Mg at 2.95–3.19 Å, 4 La at 3.68 Å
Al ×4; neighbours 8 Mg at 2.96 Å
Volume 753.9 Å³ per formula unit, formation energy −74 kcal/mol